JMg6MnO8 in P4/mmm (No. 123): J = Li, Na and Rb (computed, ±0.03 eV/atom)

| compound | a (Å) | c (Å) | volume per formula unit (Å³) | J–O distance (Å) | energy of formation (eV/atom) |
| --- | --- | --- | --- | --- | --- |
| LiMg6MnO8 | 4.152 | 8.364 | 144.2 | 2.08 | −2.861 |
| NaMg6MnO8 | 4.214 | 8.437 | 149.8 | 2.11 | −2.767 |
| RbMg6MnO8 | 4.398 | 8.924 | 172.6 | 2.20 | −2.381 |

Crystal structures of Mg3Mn (±0.6 kcal/mol)

A) P2_1/m, 96.0 Å³ per formula unit, energy above the lowest 19.8 kcal/mol
   Mg: 2 Mn at 2.80 Å, 9 Mg at 3.11–3.44 Å
   Mg: 3 Mn at 2.86–3.35 Å, 9 Mg at 3.01–3.44 Å
   Mg: 4 Mn at 2.90–2.98 Å, 6 Mg at 3.11–3.48 Å
   Mn: 9 Mg at 2.80–3.35 Å

B) Fm-3m, 80.5 Å³ per formula unit, energy above the lowest 0.1 kcal/mol
   Mg: 4 Mn at 2.97 Å, 10 Mg at 2.97–3.43 Å
   Mg: 8 Mg at 2.97 Å, 6 Mn at 3.43 Å
   Mn: 14 Mg at 2.97–3.43 Å

C) Pmm2, 82.3 Å³ per formula unit, energy above the lowest 0.0 kcal/mol
   Mg: 8 Mg at 3.07–3.10 Å, 4 Mn at 3.08–3.11 Å
   Mg: 8 Mg at 3.02–3.17 Å, 4 Mn at 3.04 Å
   Mg: 10 Mg at 3.02–3.17 Å, 2 Mn at 3.03 Å
   Mn: 10 Mg at 3.03–3.11 Å, 2 Mn at 3.10 Å

D) Pm-3m, 81.6 Å³ per formula unit, energy above the lowest 0.4 kcal/mol
   Mg: 8 Mg at 3.07 Å, 4 Mn at 3.07 Å
   Mn: 12 Mg at 3.07 Å

Crystal structures of MgMnO2

a) P2_1/m, 40.1 Å³ per formula unit, energy above the lowest 0.1 kcal/mol; a = 7.458 Å, b = 3.042 Å, c = 7.498 Å, β = 109.5 °
   Mg (0.938, 0.250, 0.317): 6 O at 2.09–2.14 Å
   Mg (0.311, 0.750, 0.440): 6 O at 2.11–2.14 Å
   Mn (0.815, 0.750, 0.936): 6 O at 2.18–2.21 Å
   Mn (0.562, 0.750, 0.191): 6 O at 2.17–2.23 Å
   O (0.306, 0.750, 0.931): 1 Mg at 2.13 Å, 5 Mn at 2.17–2.23 Å
   O (0.564, 0.750, 0.676): 3 Mg at 2.11 Å, 3 Mn at 2.19 Å
   O (0.938, 0.250, 0.800): 3 Mg at 2.11 Å, 3 Mn at 2.19–2.21 Å
   O (0.817, 0.750, 0.442): 5 Mg at 2.09–2.14 Å, 1 Mn at 2.19 Å

b) P-1, 49.1 Å³ per formula unit, energy above the lowest 19.6 kcal/mol; a = 2.973 Å, b = 8.227 Å, c = 8.304 Å, α = 85.6 °, β = 79.8 °, γ = 79.7 °
   Mg (0.927, 0.909, 0.235): 5 O at 2.02–2.13 Å
   Mg (0.313, 0.266, 0.107): 4 O at 1.90–1.99 Å
   Mn (0.319, 0.779, 0.583): 5 O at 2.01–2.28 Å
   Mn (0.091, 0.586, 0.235): 5 O at 2.02–2.24 Å
   O (0.082, 0.261, 0.577): 3 Mn at 2.01 Å, 1 Mg at 2.02 Å
   O (0.298, 0.604, 0.800): 2 Mg at 1.99 Å, 3 Mn at 2.17–2.22 Å
   O (0.673, 0.922, 0.733): 3 Mg at 1.96–2.04 Å, 2 Mn at 2.27 Å
   O (0.555, 0.764, 0.123): 3 Mg at 1.90–2.13 Å, 2 Mn at 2.24 Å

c) R-3m, 40.1 Å³ per formula unit, energy above the lowest 0.0 kcal/mol; a = 3.040 Å, c = 15.017 Å
   Mg (0.667, 0.333, 0.833): 6 O at 2.11 Å
   Mn (0.333, 0.667, 0.667): 6 O at 2.20 Å
   O (0.333, 0.667, 0.912): 3 Mg at 2.11 Å, 3 Mn at 2.20 Å

d) R3m, 47.5 Å³ per formula unit, energy above the lowest 21.3 kcal/mol; a = 3.165 Å, c = 16.435 Å
   Mg (0.333, 0.667, 0.520): 4 O at 1.92–2.01 Å
   Mn (0.667, 0.333, 0.349): 6 O at 2.04–2.59 Å
   O (0.333, 0.667, 0.404): 1 Mg at 1.92 Å, 3 Mn at 2.04 Å
   O (0.667, 0.333, 0.571): 3 Mg at 2.01 Å, 3 Mn at 2.59 Å

MgMn3ZO8 in R-3m (No. 166): Z = Cr, Fe, Co and Ni (±3 kJ/mol per atom)

| compound | a (Å) | c (Å) | Z–O distance (Å) | formation energy (kJ/mol) |
| --- | --- | --- | --- | --- |
| MgMn3CrO8 | 5.783 | 13.955 | 2.00 | -2654 |
| MgMn3FeO8 | 5.785 | 14.347 | 2.06 | -2496 |
| MgMn3CoO8 | 5.767 | 14.573 | 2.10 | -2433 |
| MgMn3NiO8 | 5.767 | 14.296 | 2.07 | -2433 |

Crystal structures of MgMn5O8 (±7 meV/atom)

a) I-4m2, 153.1 Å³ per formula unit, energy above the lowest 0 meV/atom; a = 5.743 Å, c = 9.283 Å
   Mg: 4 O at 1.98 Å
   Mn: 4 to 6 O at 1.93–2.28 Å
   O: 3 to 4 Mn at 1.93–2.28 Å, 0 to 1 Mg at 1.98 Å

b) C2/m, 155.4 Å³ per formula unit, energy above the lowest 94 meV/atom; a = 10.436 Å, b = 5.888 Å, c = 6.184 Å, β = 125.1 °
   Mg: 6 O at 2.10 Å
   Mn: 6 O at 1.90–2.19 Å
   O: 3 to 4 Mn at 1.90–2.19 Å, 0 to 1 Mg at 2.10 Å

c) P1, 158.9 Å³ per formula unit, energy above the lowest 129 meV/atom; a = 5.058 Å, b = 5.941 Å, c = 6.068 Å, α = 62.0 °, β = 80.9 °, γ = 86.2 °
   Mg: 5 O at 1.93–2.18 Å
   Mn: 5 to 6 O at 1.87–2.38 Å, 0 to 1 Mn at 2.81 Å
   O: 3 to 4 Mn at 1.87–2.38 Å, 0 to 1 Mg at 1.93–2.18 Å

d) P1, 157.4 Å³ per formula unit, energy above the lowest 130 meV/atom; a = 5.271 Å, b = 5.729 Å, c = 6.089 Å, α = 116.3 °, β = 105.2 °, γ = 90.7 °
   Mg: 6 O at 2.02–2.15 Å
   Mn: 4 to 6 O at 1.87–2.38 Å, 0 to 1 Mn at 2.73 Å
   O: 2 to 4 Mn at 1.87–2.38 Å, 0 to 1 Mg at 2.02–2.15 Å

Relaxed crystal structures (±0.03 eV per atom)

### Mg6MnO8
Space group Fm-3m (No. 225), 60 atoms in the conventional cell
Cell: a = 8.335 Å
Mg ×24 at 0.2500 0.7500 0.0000; neighbours 6 O at 2.08 Å
Mn ×4 at 0.0000 0.0000 0.0000; neighbours 6 O at 1.91 Å
O ×8 at 0.2500 0.2500 0.2500; neighbours 6 Mg at 2.08 Å
O ×24 at 0.0000 0.5000 0.2712; neighbours 1 Mn at 1.91 Å, 4 Mg at 2.09 Å
Volume 144.8 Å³ per formula unit, formation energy -43.56 eV per formula unit

---

### MgMn2O4
Space group Pmm2 (No. 25), 7 atoms in the conventional cell
Cell: a = 2.919 Å, b = 3.990 Å, c = 6.310 Å
Mg ×1 at 0.5000 0.5000 0.9069; neighbours 6 O at 2.03–2.22 Å
Mn ×1 at 0.0000 0.0000 0.6379; neighbours 6 O at 1.91–2.00 Å
Mn ×1 at 0.5000 0.5000 0.3409; neighbours 6 O at 1.98–2.39 Å
O ×1 at 0.5000 0.0000 0.4374; neighbours 4 Mn at 1.93–2.09 Å
O ×1 at 0.5000 0.0000 0.8334; neighbours 2 Mn at 1.91 Å, 2 Mg at 2.05 Å
O ×1 at 0.0000 0.5000 0.1297; neighbours 2 Mn at 1.98 Å, 2 Mg at 2.03 Å
O ×1 at 0.0000 0.5000 0.6408; neighbours 4 Mn at 2.00–2.39 Å, 2 Mg at 2.22 Å
Volume 73.5 Å³ per formula unit, formation energy -15.52 eV per formula unit

---

### MgMn2O4
Space group Pbcm (No. 57), 28 atoms in the conventional cell
Cell: a = 2.950 Å, b = 9.695 Å, c = 9.448 Å
Mg ×4 at 0.3146 0.6455 0.2500; neighbours 8 O at 2.06–2.57 Å
Mn ×8 at 0.7915 0.8846 0.0705; neighbours 6 O at 1.91–2.27 Å
O ×8 at 0.2068 0.0314 0.3856; neighbours 3 Mn at 1.92–2.27 Å, 2 Mg at 2.20–2.29 Å
O ×4 at 0.3649 0.7500 0.5000; neighbours 4 Mn at 1.93–2.24 Å, 2 Mg at 2.57 Å
O ×4 at 0.8106 0.7055 0.7500; neighbours 2 Mn at 1.91 Å, 2 Mg at 2.06–2.07 Å
Volume 67.5 Å³ per formula unit, formation energy -16.25 eV per formula unit

---

### Mg2Mn3O8
Space group Pmn2_1 (No. 31), 26 atoms in the conventional cell
Cell: a = 5.741 Å, b = 4.874 Å, c = 9.343 Å
Mg ×2 at 0.0000 0.8174 0.7784; neighbours 6 O at 2.04–2.17 Å
Mg ×2 at 0.0000 0.8252 0.1841; neighbours 4 O at 1.94–1.97 Å
Mn ×2 at 0.0000 0.1826 0.5027; neighbours 6 O at 1.87–1.92 Å
Mn ×4 at 0.2401 0.3256 0.9995; neighbours 6 O at 1.84–1.98 Å, 1 Mn at 2.76 Å
O ×2 at 0.0000 0.1800 0.8922; neighbours 2 Mn at 1.85 Å, 1 Mg at 2.06 Å
O ×2 at 0.0000 0.8496 0.3943; neighbours 3 Mn at 1.91–1.98 Å, 1 Mg at 1.97 Å
O ×2 at 0.0000 0.5135 0.6086; neighbours 3 Mn at 1.89–1.97 Å, 1 Mg at 2.17 Å
O ×2 at 0.0000 0.4496 0.1133; neighbours 2 Mn at 1.84 Å, 1 Mg at 1.95 Å
O ×4 at 0.2204 0.9902 0.6195; neighbours 2 Mn at 1.92 Å, 2 Mg at 1.94–2.12 Å
O ×4 at 0.2371 0.3507 0.3972; neighbours 2 Mn at 1.85–1.87 Å, 1 Mg at 2.04 Å
Volume 130.7 Å³ per formula unit, formation energy -29.59 eV per formula unit

---

### MgMn2O4
Space group P2/c (No. 13), 56 atoms in the conventional cell
Cell: a = 11.042 Å, b = 5.555 Å, c = 15.276 Å, β = 132.66 °
Mg ×4 at 0.1153 0.8981 0.9373; neighbours 4 O at 1.92–2.04 Å
Mg ×4 at 0.7546 0.6088 0.6751; neighbours 5 O at 1.97–2.12 Å
Mn ×4 at 0.7756 0.1186 0.8343; neighbours 5 O at 1.88–1.99 Å, 1 Mn at 2.78 Å
Mn ×4 at 0.8096 0.6127 0.8721; neighbours 5 O at 1.87–2.28 Å, 1 Mn at 2.78 Å
Mn ×4 at 0.5752 0.1281 0.4360; neighbours 5 O at 1.86–2.26 Å, 2 Mn at 2.75–2.81 Å
Mn ×4 at 0.5737 0.6222 0.4266; neighbours 5 O at 1.86–2.19 Å, 2 Mn at 2.75–2.81 Å
O ×4 at 0.2291 0.8795 0.5730; neighbours 3 Mn at 1.89–2.26 Å, 1 Mg at 1.97 Å
O ×4 at 0.2250 0.3502 0.5701; neighbours 3 Mn at 1.87–2.19 Å, 1 Mg at 2.04 Å
O ×4 at 0.5492 0.8821 0.1738; neighbours 3 Mn at 1.86–1.99 Å
O ×4 at 0.5722 0.3701 0.1765; neighbours 3 Mn at 1.90–2.28 Å, 1 Mg at 2.03 Å
O ×4 at 0.8809 0.1500 0.3208; neighbours 2 Mg at 1.92–2.12 Å, 2 Mn at 1.95–1.99 Å
O ×4 at 0.8653 0.6217 0.3157; neighbours 2 Mn at 1.88 Å, 1 Mg at 2.05 Å
O ×4 at 0.6737 0.6159 0.0455; neighbours 2 Mn at 1.88 Å, 1 Mg at 1.97 Å
O ×4 at 0.7010 0.1382 0.0544; neighbours 2 Mg at 1.95–2.06 Å, 2 Mn at 1.96–2.00 Å
Volume 86.1 Å³ per formula unit, formation energy -15.29 eV per formula unit

---

### MgMn4O8
Space group P2_1/c (No. 14), 52 atoms in the conventional cell
Cell: a = 9.236 Å, b = 5.885 Å, c = 13.677 Å, β = 130.72 °
Mg ×4 at 0.8280 0.6296 0.5940; neighbours 5 O at 1.99–2.12 Å
Mn ×4 at 0.5272 0.6373 0.6059; neighbours 6 O at 1.84–2.01 Å
Mn ×4 at 0.5446 0.1358 0.6121; neighbours 6 O at 1.89–2.15 Å
Mn ×4 at 0.1844 0.6142 0.0899; neighbours 6 O at 1.90–2.21 Å
Mn ×4 at 0.1807 0.1101 0.1025; neighbours 6 O at 1.84–1.98 Å
O ×4 at 0.6078 0.9007 0.8909; neighbours 3 Mn at 1.89–2.08 Å, 1 Mg at 2.12 Å
O ×4 at 0.5909 0.3841 0.8890; neighbours 3 Mn at 1.84–1.93 Å
O ×4 at 0.7346 0.8471 0.2809; neighbours 3 Mn at 1.85–2.10 Å
O ×4 at 0.7443 0.3597 0.2929; neighbours 3 Mn at 1.84–1.93 Å
O ×4 at 0.6476 0.6506 0.0752; neighbours 3 Mn at 1.89–2.15 Å, 1 Mg at 1.99 Å
O ×4 at 0.6548 0.1046 0.0870; neighbours 3 Mn at 1.97–2.01 Å, 1 Mg at 2.07 Å
O ×4 at 0.0791 0.1442 0.4742; neighbours 3 Mn at 1.94–1.98 Å, 1 Mg at 2.10 Å
O ×4 at 0.0676 0.5954 0.4554; neighbours 3 Mn at 1.88–2.21 Å, 1 Mg at 2.00 Å
Volume 140.9 Å³ per formula unit, formation energy -26.66 eV per formula unit

---

### MgMnO3
Space group R-3 (No. 148), 30 atoms in the conventional cell
Cell: a = 4.926 Å, c = 13.668 Å
Mg ×6 at 0.0000 0.0000 0.8594; neighbours 6 O at 2.00–2.17 Å
Mn ×6 at 0.6667 0.3333 0.9911; neighbours 6 O at 1.89–1.91 Å
O ×18 at 0.6242 0.9820 0.9221; neighbours 2 Mn at 1.89–1.91 Å, 2 Mg at 2.00–2.17 Å
Volume 47.9 Å³ per formula unit, formation energy -12.02 eV per formula unit

---

### MgMn2O4
Space group P2_1/m (No. 11), 28 atoms in the conventional cell
Cell: a = 4.985 Å, b = 10.196 Å, c = 5.961 Å, β = 94.70 °
Mg ×2 at 0.1329 0.7500 0.2714; neighbours 6 O at 2.04–2.25 Å
Mg ×2 at 0.5085 0.2500 0.2062; neighbours 6 O at 2.13–2.22 Å
Mn ×4 at 0.4932 0.4815 0.7451; neighbours 6 O at 1.89–2.44 Å, 1 Mn at 2.76 Å
Mn ×2 at 0.0000 0.5000 0.0000; neighbours 6 O at 1.91–2.16 Å
Mn ×2 at 0.0000 0.0000 0.5000; neighbours 6 O at 1.88–2.29 Å, 2 Mn at 2.76 Å
O ×4 at 0.1584 0.3911 0.7292; neighbours 3 Mn at 1.88–2.16 Å, 1 Mg at 2.04 Å
O ×4 at 0.7853 0.5995 0.7803; neighbours 3 Mn at 1.89–2.29 Å, 1 Mg at 2.13 Å
O ×4 at 0.3116 0.6204 0.0302; neighbours 3 Mn at 1.90–2.44 Å, 2 Mg at 2.18–2.19 Å
O ×4 at 0.3161 0.8887 0.5337; neighbours 3 Mn at 1.94–2.20 Å, 2 Mg at 2.22–2.25 Å
Volume 75.5 Å³ per formula unit, formation energy -15.81 eV per formula unit